Relaxed crystal structures (computed, ±0.03 eV/atom)

LiAlSi2O6
Space group P1 (No. 1), 20 atoms in the conventional cell
Cell: a = 4.959 Å, b = 7.571 Å, c = 8.601 Å, α = 65.90 °, β = 89.83 °, γ = 89.94 °
Li ×1 at 0.6417 0.1165 0.7072
Li ×1 at 0.1385 0.9313 0.2802
Al ×1 at 0.6512 0.9116 0.1037
Al ×1 at 0.1278 0.9332 0.6236
Si ×1 at 0.6828 0.4902 0.1155
Si ×1 at 0.6276 0.0721 0.3842
Si ×1 at 0.1777 0.5035 0.8980
Si ×1 at 0.1512 0.1007 0.8937
O ×1 at 0.9700 0.4344 0.0575
O ×1 at 0.7083 0.6703 0.1648
O ×1 at 0.8139 0.0421 0.5473
O ×1 at 0.0784 0.6928 0.7440
O ×1 at 0.3345 0.9735 0.4465
O ×1 at 0.5810 0.3011 0.2779
O ×1 at 0.8318 0.0504 0.9160
O ×1 at 0.2739 0.0501 0.7420
O ×1 at 0.4709 0.5374 0.9615
O ×1 at 0.2032 0.3283 0.8360
O ×1 at 0.3086 0.9776 0.0710
O ×1 at 0.7675 0.9748 0.2674
Volume 147.4 Å³ per formula unit, formation energy -3.151 eV/atom

LiSrAlO3
Space group I4mm (No. 107), 12 atoms in the conventional cell
Cell: a = 3.649 Å, c = 9.891 Å
Sr ×2 at 0.0000 0.0000 0.8088
Li ×2 at 0.0000 0.0000 0.5172
Al ×2 at 0.5000 0.5000 0.6379
O ×4 at 0.0000 0.5000 0.5996
O ×2 at 0.5000 0.5000 0.8201
Volume 65.9 Å³ per formula unit, formation energy -2.998 eV/atom